# Mixtures of solids and their lowest-energy products at 0 K (computed)

3 BeCl2 + 2 La → 3 Be + 2 LaCl3   -6.72 ± 0.2 eV
AlN + HoN: no products of lower energy found
4 AuF3 + 2 GeF2 → Au + Au3F8 + 2 GeF4   -7.61 ± 0.4 eV
3 Sb2O5 + 10 Gd → 6 Sb + 5 Gd2O3   -63.65 ± 0.6 eV
SbBr3 + PBr5: no products of lower energy found
BaBr2 + Tl: no products of lower energy found
YN + LaN: no products of lower energy found
4 FeBr3 + 6 Ni → 3 FeBr2 + 3 NiBr2 + FeNi3   -3.57 ± 0.4 eV
AgI + Li → Ag + LiI   -2.17 ± 0.06 eV
AlBr3 + HBr: no products of lower energy found